# Relaxed crystal structure (computed, from a machine-learned potential, ±0.03 eV/atom)

### SiO2
Space group I-42m (No. 121), 48 atoms in the conventional cell
Cell: a = 12.725 Å, c = 4.898 Å
Si ×8 at 0.6993 0.6993 0.7584; neighbours 4 O at 1.60–1.63 Å
Si ×8 at 0.6554 0.5000 0.5000; neighbours 4 O at 1.62–1.63 Å
O ×8 at 0.4204 0.4204 0.3286; neighbours 2 Si at 1.63 Å
O ×16 at 0.0755 0.7770 0.8012; neighbours 2 Si at 1.62–1.63 Å
O ×8 at 0.2278 0.2278 0.5674; neighbours 2 Si at 1.60 Å
Volume 49.6 Å³ per formula unit, formation energy -3.076 eV/atom


# Relaxed crystal structures

### SiO2
Space group C222_1 (No. 20), 24 atoms in the conventional cell
Cell: a = 4.891 Å, b = 8.771 Å, c = 8.148 Å
Si ×8; neighbours 4 O at 1.60 Å
O ×8; neighbours 2 Si at 1.61 Å
O ×4; neighbours 2 Si at 1.60 Å
O ×4; neighbours 2 Si at 1.61 Å
Volume 43.7 Å³ per formula unit, formation energy -3.172 eV/atom

### SiO2
Space group Fd-3m (No. 227), 576 atoms in the conventional cell
Cell: a = 24.275 Å
Si ×192
O ×96
O ×96
O ×96
O ×96
Volume 74.5 Å³ per formula unit, formation energy -3.146 eV/atom